Relaxed crystal structures (calculated, ±0.03 eV/atom)

Na8Sc2Zr2Si5SO24
Space group P1 (No. 1), 126 atoms in the conventional cell
Cell: a = 9.083 Å, b = 9.084 Å, c = 22.035 Å, α = 89.57 °, β = 89.53 °, γ = 60.06 °
Na: neighbours 6 to 8 O at 2.30–3.03 Å
Zr: neighbours 6 O at 1.95–2.38 Å
Sc: neighbours 6 O at 1.97–2.43 Å
Si: neighbours 4 O at 1.60–1.65 Å
S: neighbours 4 O at 1.46–1.48 Å
O: neighbours 0 to 1 Si at 1.60–1.65 Å, 0 to 1 Sc at 1.97–2.43 Å, 1 to 4 Na at 2.30–3.03 Å, 0 to 1 Zr at 1.95–2.38 Å, 0 to 1 S at 1.46–1.48 Å
Volume 525.2 Å³ per formula unit, formation energy −2.954 eV/atom

K2ReCl5O
Space group Fmmm (No. 69), 72 atoms in the conventional cell
Cell: a = 9.513 Å, b = 10.177 Å, c = 17.655 Å
K ×8 at 0.7500 0.2500 0.5000; neighbours 8 Cl at 3.12–3.20 Å, 4 O at 3.48 Å
K ×8 at 0.2500 0.7500 0.2500; neighbours 12 Cl at 3.39–3.54 Å
Re ×8 at 0.5000 0.0000 0.3942; neighbours 1 O at 1.87 Å, 5 Cl at 2.38–2.39 Å
Cl ×16 at 0.0000 0.7331 0.3863; neighbours 1 Re at 2.38 Å, 4 K at 3.12–3.39 Å
Cl ×16 at 0.2504 0.0000 0.3897; neighbours 1 Re at 2.38 Å, 4 K at 3.20–3.54 Å
Cl ×8 at 0.5000 0.0000 0.2587; neighbours 1 Re at 2.39 Å, 4 K at 3.49 Å
O ×4 at 0.0000 0.0000 0.0000; neighbours 2 Re at 1.87 Å, 4 K at 3.48 Å
O ×4 at 0.5000 0.0000 0.0000; neighbours 4 K at 3.48 Å
Volume 213.6 Å³ per formula unit, formation energy −1.360 eV/atom

Nd3RuO7
Space group Cmcm (No. 63), 44 atoms in the conventional cell
Cell: a = 10.826 Å, b = 7.265 Å, c = 7.470 Å
Nd ×8 at 0.2784 0.8110 0.7500; neighbours 9 O at 2.26–3.31 Å
Nd ×4 at 0.5000 0.5000 0.0000; neighbours 8 O at 2.35–2.67 Å
Ru ×4 at 0.5000 0.0000 0.0000; neighbours 6 O at 1.96 Å
O ×4 at 0.5000 0.9145 0.7500; neighbours 2 Ru at 1.97 Å, 2 Nd at 2.51 Å
O ×8 at 0.8699 0.0302 0.7500; neighbours 4 Nd at 2.26–2.35 Å
O ×16 at 0.6266 0.1873 0.5414; neighbours 1 Ru at 1.96 Å, 4 Nd at 2.41–3.31 Å
Volume 146.9 Å³ per formula unit, formation energy −2.961 eV/atom

MgDy2S4
Space group Pca2_1 (No. 29), 56 atoms in the conventional cell
Cell: a = 12.590 Å, b = 7.506 Å, c = 12.661 Å
Dy ×4 at 0.1097 0.8807 0.3148; neighbours 6 S at 2.66–2.73 Å
Dy ×4 at 0.1283 0.3804 0.6744; neighbours 6 S at 2.65–2.74 Å
Dy ×4 at 0.1327 0.6250 0.0073; neighbours 7 S at 2.70–3.00 Å
Dy ×4 at 0.1339 0.1250 0.0092; neighbours 7 S at 2.70–2.99 Å
Mg ×4 at 0.1074 0.3746 0.3097; neighbours 6 S at 2.53–2.71 Å
Mg ×4 at 0.1263 0.8735 0.6783; neighbours 6 S at 2.53–2.67 Å
S ×4 at 0.0123 0.8777 0.1223; neighbours 1 Mg at 2.65 Å, 4 Dy at 2.71–2.83 Å
S ×4 at 0.0329 0.3768 0.8694; neighbours 1 Mg at 2.68 Å, 4 Dy at 2.73–2.89 Å
S ×4 at 0.0192 0.3711 0.1296; neighbours 2 Mg at 2.54–2.67 Å, 3 Dy at 2.69–2.84 Å
S ×4 at 0.0412 0.8712 0.8626; neighbours 2 Mg at 2.57–2.71 Å, 3 Dy at 2.73–2.91 Å
S ×4 at 0.2129 0.8744 0.4979; neighbours 1 Mg at 2.53 Å, 3 Dy at 2.66–2.70 Å
S ×4 at 0.2128 0.3755 0.4802; neighbours 1 Mg at 2.53 Å, 3 Dy at 2.68–2.72 Å
S ×4 at 0.2324 0.1260 0.2239; neighbours 2 Mg at 2.66 Å, 3 Dy at 2.66–2.99 Å
S ×4 at 0.2300 0.6279 0.2235; neighbours 2 Mg at 2.65–2.68 Å, 3 Dy at 2.65–3.00 Å
Volume 149.6 Å³ per formula unit, formation energy −2.194 eV/atom

LiFe2C3O9
Space group P1 (No. 1), 30 atoms in the conventional cell
Cell: a = 7.410 Å, b = 7.430 Å, c = 7.487 Å, α = 106.62 °, β = 110.93 °, γ = 107.85 °
Li ×1 at 0.3801 0.6651 0.1143; neighbours 4 O at 2.00–2.08 Å
Li ×1 at 0.1615 0.1789 0.1951; neighbours 4 O at 1.99–2.18 Å
Fe ×1 at 0.4543 0.9634 0.8423; neighbours 6 O at 1.96–2.08 Å
Fe ×1 at 0.9486 0.8457 0.4567; neighbours 6 O at 1.98–2.21 Å
Fe ×1 at 0.5624 0.5635 0.5662; neighbours 7 O at 2.11–2.58 Å
Fe ×1 at 0.8401 0.4542 0.9674; neighbours 6 O at 1.97–2.09 Å
C ×1 at 0.7405 0.8172 0.0518; neighbours 3 O at 1.26–1.29 Å
C ×1 at 0.0575 0.7350 0.8234; neighbours 3 O at 1.28 Å
C ×1 at 0.2033 0.6242 0.4062; neighbours 3 O at 1.27–1.30 Å
C ×1 at 0.5792 0.3960 0.1823; neighbours 3 O at 1.25–1.32 Å
C ×1 at 0.4026 0.2014 0.5968; neighbours 3 O at 1.25–1.30 Å
C ×1 at 0.8393 0.0719 0.7702; neighbours 3 O at 1.25–1.31 Å
O ×1 at 0.5798 0.8573 0.0413; neighbours 1 C at 1.29 Å, 1 Fe at 1.96 Å, 1 Li at 2.06 Å
O ×1 at 0.2183 0.9198 0.9133; neighbours 1 C at 1.29 Å, 1 Fe at 1.97 Å
O ×1 at 0.9303 0.9392 0.2051; neighbours 1 C at 1.26 Å, 1 Li at 2.10 Å, 1 Fe at 2.16 Å
O ×1 at 0.6616 0.9206 0.7264; neighbours 1 C at 1.30 Å, 2 Fe at 2.08–2.32 Å
O ×1 at 0.0228 0.6209 0.2898; neighbours 1 C at 1.30 Å, 2 Fe at 2.03–2.12 Å
O ×1 at 0.2634 0.6672 0.6019; neighbours 1 C at 1.27 Å, 1 Fe at 2.02 Å
O ×1 at 0.3176 0.5820 0.3253; neighbours 1 C at 1.27 Å, 1 Li at 2.00 Å, 1 Fe at 2.13 Å
O ×1 at 0.0710 0.6155 0.9176; neighbours 1 C at 1.29 Å, 1 Fe at 1.99 Å, 1 Li at 2.08 Å
O ×1 at 0.6347 0.5907 0.2235; neighbours 1 C at 1.28 Å, 1 Li at 2.08 Å, 1 Fe at 2.13 Å
O ×1 at 0.7007 0.6452 0.9042; neighbours 1 C at 1.29 Å, 2 Fe at 2.06–2.17 Å
O ×1 at 0.8922 0.6773 0.6470; neighbours 1 C at 1.28 Å, 2 Fe at 2.11–2.21 Å
O ×1 at 0.6119 0.2846 0.0349; neighbours 1 C at 1.32 Å, 2 Fe at 2.06–2.09 Å
O ×1 at 0.3077 0.2922 0.5116; neighbours 1 C at 1.25 Å, 1 Li at 1.99 Å, 1 Fe at 2.11 Å
O ×1 at 0.4967 0.3128 0.2752; neighbours 1 C at 1.25 Å, 1 Li at 2.14 Å, 1 Fe at 2.19 Å
O ×1 at 0.6093 0.2705 0.6687; neighbours 1 C at 1.29 Å, 2 Fe at 1.97–2.58 Å
O ×1 at 0.2971 0.0370 0.6125; neighbours 1 C at 1.30 Å, 2 Fe at 2.03–2.17 Å
O ×1 at 0.9131 0.0646 0.6442; neighbours 1 C at 1.25 Å, 1 Fe at 1.98 Å
O ×1 at 0.9430 0.2355 0.9575; neighbours 1 C at 1.31 Å, 1 Fe at 1.99 Å, 1 Li at 2.18 Å
Volume 164.1 Å³ per formula unit, formation energy −1.610 eV/atom

LiAgF3
Space group P-1 (No. 2), 10 atoms in the conventional cell
Cell: a = 5.305 Å, b = 5.320 Å, c = 5.550 Å, α = 62.96 °, β = 85.95 °, γ = 61.19 °
Li ×2 at 0.6186 0.7200 0.9333; neighbours 5 F at 1.91–2.17 Å
Ag ×2 at 0.8399 0.3036 0.5443; neighbours 6 F at 2.04–2.56 Å
F ×2 at 0.9355 0.5095 0.7490; neighbours 1 Li at 2.03 Å, 2 Ag at 2.11 Å
F ×2 at 0.4068 0.8611 0.2060; neighbours 2 Li at 1.93–2.02 Å, 2 Ag at 2.04–2.56 Å
F ×2 at 0.7044 0.2382 0.2454; neighbours 2 Li at 1.91–2.17 Å, 2 Ag at 2.08–2.48 Å
Volume 60.0 Å³ per formula unit, formation energy −1.890 eV/atom

CrFeO3
Space group P1 (No. 1), 80 atoms in the conventional cell
Cell: a = 9.434 Å, b = 9.851 Å, c = 9.978 Å, α = 83.40 °, β = 87.00 °, γ = 86.40 °
Cr: neighbours 4 to 6 O at 1.69–2.25 Å
Fe: neighbours 4 to 6 O at 1.84–2.59 Å
O: neighbours 0 to 4 Fe at 1.84–2.59 Å, 0 to 3 Cr at 1.69–2.25 Å
Volume 57.4 Å³ per formula unit, formation energy −1.703 eV/atom

Li17Nb20O60
Space group P1 (No. 1), 97 atoms in the conventional cell
Cell: a = 5.159 Å, b = 5.475 Å, c = 42.346 Å, α = 86.58 °, β = 86.56 °, γ = 61.95 °
Li: neighbours 6 O at 1.94–2.42 Å
Nb: neighbours 6 O at 1.80–2.27 Å
O: neighbours 2 Nb at 1.80–2.27 Å, 1 to 2 Li at 1.94–2.42 Å
Volume 1052.8 Å³ per formula unit, formation energy −2.693 eV/atom